# Lowest-energy products of mixtures of solids, 0 K (computed)

XeF6 + 6 Rb -> Xe + 6 RbF
Formation energies (eV): XeF6 -3.48; Rb 0.00; Xe 0.00; RbF -5.78.
ΔE = 1×(0.00) + 6×(-5.78) − 1×(-3.48) − 6×(0.00) = -31.20 ± 0.3 eV

Ce2Se3 + Rb -> CeSe + RbCeSe2
Formation energies (eV): Ce2Se3 -11.25; Rb 0.00; CeSe -4.34; RbCeSe2 -8.12.
ΔE = 1×(-4.34) + 1×(-8.12) − 1×(-11.25) − 1×(0.00) = -1.21 ± 0.2 eV

Al2Te3 + Gd2Te3: no products of lower energy found

MoCl6 + Ru -> MoCl3 + RuCl3
Formation energies (eV): MoCl6 -5.41; Ru 0.00; MoCl3 -4.30; RuCl3 -2.66.
ΔE = 1×(-4.30) + 1×(-2.66) − 1×(-5.41) − 1×(0.00) = -1.55 ± 0.16 eV

PtI4 + ZnI2: no products of lower energy found

SrSe + K: no products of lower energy found

Pm2Se3 + Lu2Se3: no products of lower energy found

TcS2 + Ir2S3: no products of lower energy found

5 Hg2F2 + 2 Ta -> 10 Hg + 2 TaF5
Formation energies (eV): Hg2F2 -5.06; Ta 0.00; Hg 0.00; TaF5 -19.94.
ΔE = 10×(0.00) + 2×(-19.94) − 5×(-5.06) − 2×(0.00) = -14.58 ± 0.4 eV

SiF4 + PdF2: no products of lower energy found


Pm2Se3 + Cr2Se3: no products of lower energy found
AuBr3 + GdBr3: no products of lower energy found
3 OsCl4 + 4 Y → 3 Os + 4 YCl3   -801 ± 9 kcal/mol
AuF3 + CeF4: no products of lower energy found
Mg3N2 + LuN: no products of lower energy found
AsF5 + TlF → TlAsF6   -39 ± 1.3 kcal/mol
3 PtI2 + 2 Tl → 2 Pt + Tl2PtI6   -59 ± 5 kcal/mol
EuI2 + Al: no products of lower energy found
HoN + Pr: no products of lower energy found
MoO3 + Lu2O3 → Lu2MoO6   -20 ± 3 kcal/mol